Relaxed crystal structures (calculated, ±0.05 eV/atom)

SrMg2Pd
Space group Cmcm (No. 63), 16 atoms in the conventional cell
Cell: a = 4.346 Å, b = 11.243 Å, c = 8.142 Å
Sr ×4; neighbours 3 Pd at 3.16–3.28 Å, 10 Mg at 3.52–3.63 Å, 4 Sr at 4.24–4.35 Å
Mg ×8; neighbours 3 Pd at 2.76–2.79 Å, 3 Mg at 3.05–3.10 Å, 5 Sr at 3.52–3.63 Å
Pd ×4; neighbours 6 Mg at 2.76–2.79 Å, 3 Sr at 3.16–3.28 Å
Volume 99.5 Å³ per formula unit, formation energy -0.444 eV/atom

MgTb2Pd2
Space group P4/mbm (No. 127), 10 atoms in the conventional cell
Cell: a = 7.630 Å, c = 3.768 Å
Tb ×4; neighbours 6 Pd at 2.86–2.98 Å, 4 Mg at 3.41 Å, 7 Tb at 3.63–4.01 Å
Mg ×2; neighbours 4 Pd at 2.98 Å, 8 Tb at 3.41 Å
Pd ×4; neighbours 1 Pd at 2.85 Å, 6 Tb at 2.86–2.98 Å, 2 Mg at 2.98 Å
Volume 109.7 Å³ per formula unit, formation energy -0.763 eV/atom

MgPd2Tl
Space group I-4m2 (No. 119), 8 atoms in the conventional cell
Cell: a = 3.893 Å, c = 8.799 Å
Mg ×2; neighbours 8 Pd at 2.75–2.94 Å, 4 Tl at 2.94 Å
Tl ×2; neighbours 8 Pd at 2.75–2.94 Å, 4 Mg at 2.94 Å
Pd ×2; neighbours 4 Mg at 2.75 Å, 4 Pd at 2.94 Å, 4 Tl at 2.94 Å
Pd ×2; neighbours 4 Tl at 2.75 Å, 4 Mg at 2.94 Å, 4 Pd at 2.94 Å
Volume 66.7 Å³ per formula unit, formation energy -0.502 eV/atom

MgTmPd2
Space group Fm-3m (No. 225), 16 atoms in the conventional cell
Cell: a = 6.612 Å
Tm ×4; neighbours 8 Pd at 2.86 Å, 6 Mg at 3.31 Å, 12 Tm at 4.68 Å
Mg ×4; neighbours 8 Pd at 2.86 Å, 6 Tm at 3.31 Å
Pd ×8; neighbours 4 Tm at 2.86 Å, 4 Mg at 2.86 Å, 6 Pd at 3.31 Å
Volume 72.3 Å³ per formula unit, formation energy -0.841 eV/atom

MgYPd2
Space group P4/mmm (No. 123), 4 atoms in the conventional cell
Cell: a = 4.687 Å, c = 3.366 Å
Y ×1; neighbours 8 Pd at 2.89 Å, 4 Mg at 3.31 Å, 6 Y at 3.37–4.69 Å
Mg ×1; neighbours 8 Pd at 2.89 Å, 4 Y at 3.31 Å, 2 Mg at 3.37 Å
Pd ×2; neighbours 4 Mg at 2.89 Å, 4 Y at 2.89 Å, 6 Pd at 3.31–3.37 Å
Volume 73.9 Å³ per formula unit, formation energy -0.759 eV/atom

Mg2PdZn
Space group Fm-3m (No. 225), 16 atoms in the conventional cell
Cell: a = 6.382 Å
Mg ×8; neighbours 4 Zn at 2.76 Å, 4 Pd at 2.76 Å, 6 Mg at 3.19 Å
Zn ×4; neighbours 8 Mg at 2.76 Å, 6 Pd at 3.19 Å
Pd ×4; neighbours 8 Mg at 2.76 Å, 6 Zn at 3.19 Å
Volume 65.0 Å³ per formula unit, formation energy -0.409 eV/atom

MgZrPd2
Space group Fm-3m (No. 225), 16 atoms in the conventional cell
Cell: a = 6.476 Å
Mg ×4; neighbours 8 Pd at 2.80 Å, 6 Zr at 3.24 Å
Zr ×4; neighbours 8 Pd at 2.80 Å, 6 Mg at 3.24 Å
Pd ×8; neighbours 4 Zr at 2.80 Å, 4 Mg at 2.80 Å, 6 Pd at 3.24 Å
Volume 67.9 Å³ per formula unit, formation energy -0.702 eV/atom

Mg149Pm
Space group P-6m2 (No. 187), 150 atoms in the conventional cell
Cell: a = 15.923 Å, c = 15.567 Å
Pm ×1; neighbours 12 Mg at 3.25 Å
Mg ×3; neighbours 12 Mg at 3.16–3.19 Å
Mg ×3; neighbours 12 Mg at 3.16–3.21 Å
Mg ×6; neighbours 11 Mg at 3.12–3.34 Å, 1 Pm at 3.25 Å
Mg ×6; neighbours 12 Mg at 3.12–3.19 Å
Mg ×3; neighbours 12 Mg at 3.14–3.20 Å
Mg ×3; neighbours 12 Mg at 3.14–3.19 Å
Mg ×6; neighbours 12 Mg at 3.14–3.23 Å
Mg ×2; neighbours 12 Mg at 3.18–3.20 Å
Mg ×12; neighbours 12 Mg at 3.17–3.21 Å
Mg ×6; neighbours 12 Mg at 3.15–3.19 Å
Mg ×6; neighbours 12 Mg at 3.16–3.19 Å
Mg ×12; neighbours 12 Mg at 3.15–3.22 Å
Mg ×6; neighbours 11 Mg at 3.14–3.26 Å, 1 Pm at 3.25 Å
Mg ×6; neighbours 12 Mg at 3.17–3.23 Å
Mg ×6; neighbours 12 Mg at 3.18 Å
Mg ×12; neighbours 12 Mg at 3.14–3.20 Å
Mg ×12; neighbours 12 Mg at 3.16–3.19 Å
Mg ×6; neighbours 12 Mg at 3.17 Å
Mg ×6; neighbours 12 Mg at 3.17–3.19 Å
Mg ×2; neighbours 12 Mg at 3.17–3.20 Å
Mg ×3; neighbours 12 Mg at 3.18 Å
Mg ×3; neighbours 12 Mg at 3.17–3.19 Å
Mg ×6; neighbours 12 Mg at 3.17–3.19 Å
Mg ×1; neighbours 12 Mg at 3.18 Å
Mg ×6; neighbours 12 Mg at 3.17–3.19 Å
Mg ×3; neighbours 12 Mg at 3.17–3.19 Å
Mg ×3; neighbours 12 Mg at 3.17–3.19 Å
Volume 3418.1 Å³ per formula unit, formation energy 0.000 eV/atom